## Polymorphs of Gd3AsO7 (calculated, ±7 meV/atom)

1) Cmcm, 139.5 Å³ per formula unit, relative energy 12 meV/atom
   Gd: 7 to 8 O at 2.20–2.65 Å
   As: 6 O at 1.82–1.92 Å
   O: 0 to 2 As at 1.82–1.92 Å, 2 to 4 Gd at 2.20–2.65 Å
2) P-1, 139.5 Å³ per formula unit, relative energy 30 meV/atom
   Gd: 7 O at 2.20–2.66 Å
   As: 6 O at 1.75–1.93 Å
   O: 0 to 2 As at 1.75–1.93 Å, 2 to 4 Gd at 2.20–2.66 Å
3) Pnma, 136.7 Å³ per formula unit, relative energy 0 meV/atom
   Gd: 7 to 8 O at 2.20–2.70 Å
   As: 6 O at 1.82–1.90 Å
   O: 0 to 2 As at 1.82–1.90 Å, 2 to 4 Gd at 2.20–2.70 Å

## Polymorphs of Gd3NbO7 (±7 kJ/mol)

a) C222_1, 148.9 Å³ per formula unit, energy above the lowest 0.0 kJ/mol; a = 7.510 Å, b = 10.561 Å, c = 7.508 Å
   Gd: 7 to 8 O at 2.23–2.94 Å
   Nb: 6 O at 1.92–2.02 Å
   O: 0 to 2 Nb at 1.92–2.02 Å, 2 to 4 Gd at 2.23–2.94 Å
b) P1, 148.0 Å³ per formula unit, energy above the lowest 52.7 kJ/mol; a = 5.407 Å, b = 7.525 Å, c = 8.147 Å, α = 63.2 °, β = 89.9 °, γ = 89.7 °
   Gd: 7 to 8 O at 2.13–3.25 Å
   Nb: 6 O at 1.94–2.03 Å
   O: 2 to 4 Gd at 2.13–3.25 Å, 0 to 2 Nb at 1.94–2.03 Å
c) Pnma, 147.7 Å³ per formula unit, energy above the lowest 4.4 kJ/mol; a = 7.448 Å, b = 10.638 Å, c = 7.457 Å
   Gd: 7 to 8 O at 2.26–3.20 Å
   Nb: 6 O at 1.91–2.04 Å
   O: 0 to 2 Nb at 1.91–2.04 Å, 2 to 4 Gd at 2.26–3.20 Å

## Polymorphs of Gd3OsO7 (±1.7 kcal/mol)

1) Pna2_1, 142.5 Å³ per formula unit, relative energy 0.0 kcal/mol
   Gd: 7 to 8 O at 2.21–2.85 Å
   Os: 6 O at 1.92–1.99 Å
   O: 0 to 2 Os at 1.92–1.99 Å, 2 to 4 Gd at 2.21–2.85 Å
2) Cmcm, 142.7 Å³ per formula unit, relative energy 1.3 kcal/mol
   Gd: 7 to 8 O at 2.23–2.64 Å
   Os: 6 O at 1.96 Å
   O: 0 to 2 Os at 1.96 Å, 2 to 4 Gd at 2.23–2.64 Å

## Polymorphs of Gd3TaO7 (±7 meV/atom)

a) P-1, 149.1 Å³ per formula unit, relative energy 2 meV/atom; a = 6.393 Å, b = 6.483 Å, c = 7.591 Å, α = 73.1 °, β = 89.9 °, γ = 82.4 °
   Gd: 7 to 8 O at 2.21–3.15 Å
   Ta: 6 O at 1.96–2.03 Å
   O: 0 to 2 Ta at 1.96–2.03 Å, 2 to 4 Gd at 2.21–3.15 Å

b) Cmcm, 146.5 Å³ per formula unit, relative energy 11 meV/atom; a = 10.659 Å, b = 7.314 Å, c = 7.516 Å
   Gd: 7 to 8 O at 2.23–2.65 Å
   Ta: 6 O at 1.96 Å
   O: 2 to 4 Gd at 2.23–2.65 Å, 0 to 2 Ta at 1.96 Å

c) C222_1, 148.9 Å³ per formula unit, relative energy 0 meV/atom; a = 7.494 Å, b = 10.576 Å, c = 7.517 Å
   Gd: 7 to 8 O at 2.23–2.87 Å
   Ta: 6 O at 1.94–2.01 Å
   O: 0 to 2 Ta at 1.94–2.01 Å, 2 to 4 Gd at 2.23–2.87 Å

d) Pnma, 148.2 Å³ per formula unit, relative energy 7 meV/atom; a = 7.458 Å, b = 10.646 Å, c = 7.464 Å
   Gd: 7 to 8 O at 2.25–3.16 Å
   Ta: 6 O at 1.93–2.03 Å
   O: 0 to 2 Ta at 1.93–2.03 Å, 2 to 4 Gd at 2.25–3.16 Å

## Polymorphs of Gd3YO6 (±6 kJ/mol)

1) R-3, 154.1 Å³ per formula unit, relative energy 0.0 kJ/mol; a = 9.696 Å, c = 11.357 Å
   Gd (0.628, 0.560, 0.624): 6 O at 2.25–2.39 Å
   Y (0.333, 0.667, 0.667): 6 O at 2.27 Å
   Y (0.667, 0.333, 0.833): 6 O at 2.23 Å
   O (0.027, 0.810, 0.904): 3 Gd at 2.25–2.39 Å, 1 Y at 2.27 Å
   O (0.826, 0.520, 0.705): 1 Y at 2.23 Å, 3 Gd at 2.28–2.34 Å
2) Cmc2_1, 144.5 Å³ per formula unit, relative energy 57.8 kJ/mol; a = 9.006 Å, b = 11.202 Å, c = 5.731 Å
   Gd (0.201, 0.113, 0.964): 7 O at 2.26–2.84 Å
   Gd (0.500, 0.897, 0.909): 7 O at 2.30–2.50 Å
   Y (0.500, 0.662, 0.477): 5 O at 2.15–2.37 Å
   O (0.338, 0.018, 0.683): 4 Gd at 2.28–2.37 Å
   O (0.339, 0.759, 0.679): 1 Y at 2.15 Å, 3 Gd at 2.26–2.50 Å
   O (0.500, 0.516, 0.752): 2 Y at 2.28–2.37 Å, 4 Gd at 2.44–2.84 Å
   O (0.500, 0.723, 0.119): 1 Y at 2.16 Å, 3 Gd at 2.30–2.36 Å

## Polymorphs of Gd4Si3S12 (±7 meV/atom)

a) R3c, 394.6 Å³ per formula unit, relative energy 2 meV/atom
   Gd: 9 S at 2.78–3.61 Å
   Si: 4 S at 2.10–2.15 Å
   S: 1 Si at 2.10–2.15 Å, 3 Gd at 2.78–3.61 Å

b) P2_1/c, 430.8 Å³ per formula unit, relative energy 0 meV/atom
   Gd: 7 to 8 S at 2.71–3.26 Å
   Si: 4 S at 2.06–2.15 Å
   S: 1 Si at 2.06–2.15 Å, 2 to 3 Gd at 2.71–3.26 Å